## Crystal structures (computed, machine-learned potential, ±0.03 eV per atom)

MgCrSbO4
Space group P1 (No. 1), 7 atoms in the conventional cell
Cell: a = 3.117 Å, b = 5.603 Å, c = 5.728 Å, α = 73.72 °, β = 89.98 °, γ = 89.49 °
Mg ×1 at 0.0080 0.0657 0.6286; neighbours 4 O at 1.88–2.04 Å
Cr ×1 at 0.9989 0.5356 0.4924; neighbours 6 O at 1.97–2.14 Å
Sb ×1 at 0.5008 0.4773 0.0421; neighbours 5 O at 2.08–2.43 Å
O ×1 at 0.0030 0.3002 0.2854; neighbours 1 Cr at 2.01 Å, 1 Mg at 2.04 Å, 2 Sb at 2.14 Å
O ×1 at 0.5034 0.2857 0.6640; neighbours 2 Mg at 2.03 Å, 2 Cr at 2.14 Å
O ×1 at 0.9954 0.7159 0.7415; neighbours 1 Mg at 1.88 Å, 1 Cr at 1.97 Å, 2 Sb at 2.42 Å
O ×1 at 0.4967 0.6945 0.2836; neighbours 2 Cr at 2.01 Å, 1 Sb at 2.08 Å
Volume 96.0 Å³ per formula unit, formation energy -12.88 eV per formula unit

MgCrSbO4
Space group P2 (No. 3), 7 atoms in the conventional cell
Cell: a = 5.129 Å, b = 3.088 Å, c = 5.602 Å, β = 105.14 °
Mg ×1 at 0.0000 0.4787 0.5000; neighbours 6 O at 2.07–2.17 Å
Cr ×1 at 0.5000 0.9970 0.5000; neighbours 6 O at 1.99–2.03 Å
Sb ×1 at 0.5000 0.5856 0.0000; neighbours 4 O at 2.15–2.26 Å
O ×2 at 0.7570 0.9659 0.2886; neighbours 1 Cr at 1.99 Å, 2 Mg at 2.11–2.17 Å, 1 Sb at 2.15 Å
O ×2 at 0.7054 0.5034 0.6916; neighbours 2 Cr at 2.00–2.03 Å, 1 Mg at 2.07 Å, 1 Sb at 2.26 Å
Volume 85.6 Å³ per formula unit, formation energy -13.90 eV per formula unit

MgCrSbO4
Space group Cm (No. 8), 14 atoms in the conventional cell
Cell: a = 9.789 Å, b = 3.909 Å, c = 5.810 Å, β = 124.05 °
Mg ×2 at 0.0089 0.5000 0.5716; neighbours 5 O at 1.93–2.07 Å
Cr ×2 at 0.7486 0.0000 0.2910; neighbours 5 O at 1.89–1.98 Å
Sb ×2 at 0.4359 0.5000 0.9228; neighbours 4 O at 2.02–2.12 Å
O ×2 at 0.0266 0.5000 0.9441; neighbours 1 Cr at 1.97 Å, 1 Mg at 2.07 Å, 2 Sb at 2.12 Å
O ×2 at 0.7635 0.5000 0.2506; neighbours 2 Cr at 1.98 Å, 1 Mg at 2.06 Å
O ×2 at 0.9769 0.0000 0.6156; neighbours 1 Cr at 1.96 Å, 2 Mg at 2.02 Å, 1 Sb at 2.04 Å
O ×2 at 0.2060 0.5000 0.5710; neighbours 1 Cr at 1.89 Å, 1 Mg at 1.93 Å, 1 Sb at 2.02 Å
Volume 92.1 Å³ per formula unit, formation energy -14.45 eV per formula unit

MgCr2Sb4O12
Space group P-4 (No. 81), 19 atoms in the conventional cell
Cell: a = 4.692 Å, c = 10.621 Å
Mg ×1 at 0.5000 0.5000 0.0000; neighbours 4 O at 2.07 Å
Cr ×2 at 0.5000 0.0000 0.7301; neighbours 6 O at 1.89–2.13 Å
Sb ×2 at 0.5000 0.0000 0.1460; neighbours 4 O at 2.01–2.06 Å
Sb ×2 at 0.0000 0.5000 0.5666; neighbours 6 O at 1.96–2.02 Å
O ×4 at 0.6907 0.7989 0.5716; neighbours 2 Sb at 1.96–2.02 Å, 1 Cr at 2.13 Å
O ×4 at 0.7105 0.8252 0.2917; neighbours 2 Sb at 1.98–2.01 Å, 1 Cr at 2.06 Å
O ×4 at 0.6516 0.7682 0.8598; neighbours 1 Cr at 1.89 Å, 1 Sb at 2.06 Å, 1 Mg at 2.07 Å
Volume 233.8 Å³ per formula unit, formation energy -32.90 eV per formula unit

Sr2MgCrSbO6
Space group P1 (No. 1), 11 atoms in the conventional cell
Cell: a = 5.604 Å, b = 5.702 Å, c = 6.340 Å, α = 66.16 °, β = 67.02 °, γ = 62.03 °
Sr ×1 at 0.1548 0.2923 0.7388; neighbours 8 O at 2.45–3.11 Å
Sr ×1 at 0.7718 0.8504 0.1062; neighbours 7 O at 2.34–3.26 Å, 1 Sb at 3.15 Å
Mg ×1 at 0.5251 0.6050 0.6232; neighbours 4 O at 1.90–2.03 Å
Cr ×1 at 0.9752 0.9801 0.4966; neighbours 6 O at 1.90–2.27 Å
Sb ×1 at 0.4556 0.4606 0.1484; neighbours 3 O at 1.92–1.98 Å, 1 Sr at 3.15 Å
O ×1 at 0.8226 0.7260 0.5326; neighbours 1 Mg at 1.90 Å, 1 Cr at 1.90 Å, 2 Sr at 2.50–2.60 Å
O ×1 at 0.2762 0.2020 0.3557; neighbours 1 Sb at 1.92 Å, 1 Cr at 2.27 Å, 2 Sr at 2.45–2.85 Å
O ×1 at 0.8434 0.2245 0.1730; neighbours 1 Sb at 1.98 Å, 1 Cr at 2.15 Å, 3 Sr at 2.56–3.26 Å
O ×1 at 0.3752 0.6870 0.3463; neighbours 1 Sb at 1.94 Å, 1 Mg at 2.03 Å, 1 Cr at 2.20 Å, 2 Sr at 2.51–2.91 Å
O ×1 at 0.1367 0.7699 0.7685; neighbours 1 Mg at 1.92 Å, 1 Cr at 1.94 Å, 3 Sr at 2.34–2.96 Å
O ×1 at 0.6635 0.2023 0.7107; neighbours 1 Mg at 1.95 Å, 1 Cr at 1.99 Å, 3 Sr at 2.58–3.11 Å
Volume 158.5 Å³ per formula unit, formation energy -26.52 eV per formula unit

MgSc2Cr2O8
Space group Amm2 (No. 38), 26 atoms in the conventional cell
Cell: a = 6.388 Å, b = 5.645 Å, c = 8.800 Å
Mg ×2 at 0.0000 0.0000 0.6598; neighbours 4 O at 1.96–2.03 Å
Sc ×4 at 0.7448 0.0000 0.0029; neighbours 6 O at 2.04–2.18 Å
Cr ×2 at 0.0000 0.0000 0.3446; neighbours 4 O at 1.68–1.88 Å
Cr ×2 at 0.5000 0.0000 0.6472; neighbours 4 O at 1.78 Å
O ×4 at 0.5000 0.7438 0.5291; neighbours 1 Cr at 1.78 Å, 2 Sc at 2.10 Å
O ×4 at 0.0000 0.7564 0.4902; neighbours 1 Cr at 1.88 Å, 1 Mg at 2.03 Å, 2 Sc at 2.18 Å
O ×4 at 0.7873 0.0000 0.2326; neighbours 1 Cr at 1.68 Å, 1 Sc at 2.04 Å
O ×4 at 0.2715 0.0000 0.7634; neighbours 1 Cr at 1.78 Å, 1 Mg at 1.96 Å, 1 Sc at 2.11 Å
Volume 158.7 Å³ per formula unit, formation energy -35.95 eV per formula unit

MgSc2Cr2O8
Space group P1 (No. 1), 13 atoms in the conventional cell
Cell: a = 5.203 Å, b = 5.217 Å, c = 6.380 Å, α = 90.76 °, β = 92.17 °, γ = 115.01 °
Mg ×1 at 0.5975 0.3007 0.2001; neighbours 5 O at 1.98–2.23 Å
Sc ×1 at 0.9776 0.9991 0.9742; neighbours 6 O at 2.05–2.21 Å
Sc ×1 at 0.9790 0.0043 0.4818; neighbours 6 O at 2.08–2.15 Å
Cr ×1 at 0.3255 0.6688 0.2555; neighbours 4 O at 1.65–1.91 Å
Cr ×1 at 0.6325 0.3622 0.7142; neighbours 4 O at 1.77–1.79 Å
O ×1 at 0.7660 0.7399 0.7193; neighbours 1 Cr at 1.79 Å, 2 Sc at 2.06–2.08 Å
O ×1 at 0.7145 0.7442 0.2246; neighbours 1 Cr at 1.91 Å, 1 Mg at 2.13 Å, 2 Sc at 2.15–2.21 Å
O ×1 at 0.2961 0.8820 0.0599; neighbours 1 Cr at 1.73 Å, 1 Sc at 2.05 Å, 1 Mg at 2.23 Å
O ×1 at 0.2213 0.7677 0.4713; neighbours 1 Cr at 1.65 Å, 1 Sc at 2.11 Å
O ×1 at 0.7325 0.2382 0.4843; neighbours 1 Cr at 1.78 Å, 1 Mg at 2.00 Å, 1 Sc at 2.11 Å
O ×1 at 0.7930 0.2884 0.9416; neighbours 1 Cr at 1.77 Å, 1 Mg at 1.98 Å, 1 Sc at 2.11 Å
O ×1 at 0.2052 0.2804 0.2384; neighbours 1 Cr at 1.85 Å, 1 Mg at 2.02 Å, 2 Sc at 2.15–2.17 Å
O ×1 at 0.2593 0.2242 0.7348; neighbours 1 Cr at 1.77 Å, 2 Sc at 2.10–2.15 Å
Volume 156.7 Å³ per formula unit, formation energy -35.94 eV per formula unit

MgCrSi2O6
Space group Pbca (No. 61), 80 atoms in the conventional cell
Cell: a = 5.249 Å, b = 18.277 Å, c = 8.905 Å
Mg ×8 at 0.1135 0.6254 0.1543; neighbours 6 O at 2.03–2.17 Å
Cr ×8 at 0.8765 0.1238 0.9816; neighbours 5 O at 2.03–2.27 Å
Si ×8 at 0.0715 0.2265 0.6634; neighbours 4 O at 1.60–1.67 Å
Si ×8 at 0.2243 0.5232 0.8390; neighbours 4 O at 1.60–1.65 Å
O ×8 at 0.4377 0.6885 0.5023; neighbours 1 Si at 1.60 Å, 1 Mg at 2.03 Å, 1 Cr at 2.03 Å
O ×8 at 0.7952 0.9353 0.0084; neighbours 1 Si at 1.60 Å, 1 Cr at 2.04 Å, 1 Mg at 2.06 Å
O ×8 at 0.2216 0.0655 0.3410; neighbours 1 Si at 1.62 Å, 1 Cr at 2.07 Å, 2 Mg at 2.07–2.17 Å
O ×8 at 0.4398 0.9503 0.2158; neighbours 2 Si at 1.64 Å
O ×8 at 0.4348 0.8137 0.6716; neighbours 1 Si at 1.60 Å, 2 Mg at 2.03–2.13 Å, 1 Cr at 2.27 Å
O ×8 at 0.6500 0.6936 0.7763; neighbours 2 Si at 1.65–1.67 Å, 1 Cr at 2.23 Å
Volume 106.8 Å³ per formula unit, formation energy -29.38 eV per formula unit